Isostructural Pr6Fe13Q, Q = Zn, Cd and Hg, I4/mcm (No. 140) (calculated, from a machine-learned potential, ±0.05 eV/atom)

{"compound": "Pr6Fe13Zn", "a (Å)": "8.066", "c (Å)": "22.600", "volume per formula unit (Å³)": "367.6", "Q–Pr distance (Å)": "3.16", "energy of formation (eV/atom)": "-0.013"}
{"compound": "Pr6Fe13Cd", "a (Å)": "8.071", "c (Å)": "23.116", "volume per formula unit (Å³)": "376.4", "Q–Pr distance (Å)": "3.30", "energy of formation (eV/atom)": "-0.017"}
{"compound": "Pr6Fe13Hg", "a (Å)": "8.055", "c (Å)": "22.977", "volume per formula unit (Å³)": "372.7", "Q–Pr distance (Å)": "3.26", "energy of formation (eV/atom)": "-0.054"}

---

Isostructural Pr7J3, J = Ni, Pd and Pt, P6_3mc (No. 186) (±5 kJ/mol per atom)

| compound | a (Å) | c (Å) | volume per formula unit (Å³) | formation energy (kJ/mol) |
| --- | --- | --- | --- | --- |
| Pr7Ni3 | 9.868 | 6.267 | 264.2 | -206 |
| Pr7Pd3 | 10.124 | 6.336 | 281.2 | -487 |
| Pr7Pt3 | 10.122 | 6.317 | 280.3 | -701 |